## Relaxed crystal structure (calculated, ±3 kJ/mol per atom)

### LiTiP2O7
Space group P2_1/c (No. 14), 44 atoms in the conventional cell
Cell: a = 7.103 Å, b = 9.879 Å, c = 7.972 Å, β = 113.65 °
Li ×4; neighbours 4 O at 2.05–2.29 Å
Ti ×4; neighbours 6 O at 1.94–2.15 Å
P ×4; neighbours 4 O at 1.51–1.62 Å
P ×4; neighbours 4 O at 1.51–1.59 Å
O ×4; neighbours 1 P at 1.51 Å, 1 Ti at 2.09 Å
O ×4; neighbours 1 P at 1.51 Å, 1 Ti at 1.94 Å
O ×4; neighbours 1 P at 1.51 Å, 1 Ti at 2.07 Å, 1 Li at 2.29 Å
O ×4; neighbours 2 P at 1.59–1.62 Å
O ×4; neighbours 1 P at 1.51 Å, 1 Ti at 1.96 Å, 1 Li at 2.25 Å
O ×4; neighbours 1 P at 1.52 Å, 1 Li at 2.05 Å, 1 Ti at 2.15 Å
O ×4; neighbours 1 P at 1.51 Å, 1 Li at 2.05 Å, 1 Ti at 2.11 Å
Volume 128.1 Å³ per formula unit, formation energy −2887 kJ/mol

* * *

## Relaxed crystal structures (±0.07 eV/atom)

VF4
Space group P-1 (No. 2), 10 atoms in the conventional cell
Cell: a = 4.741 Å, b = 5.468 Å, c = 6.067 Å, α = 78.43 °, β = 67.20 °, γ = 89.99 °
V ×1 at 0.5000 0.0000 0.0000; neighbours 6 F at 1.72–1.92 Å
V ×1 at 0.0000 0.5000 0.0000; neighbours 6 F at 1.72–1.92 Å
F ×2 at 0.6907 0.7233 0.1194; neighbours 2 V at 1.92 Å
F ×2 at 0.8111 0.0613 0.7245; neighbours 1 V at 1.72 Å
F ×2 at 0.3092 0.7768 0.8805; neighbours 2 V at 1.92 Å
F ×2 at 0.0383 0.4386 0.2753; neighbours 1 V at 1.72 Å
Volume 70.8 Å³ per formula unit, formation energy −2.856 eV/atom

---

U4Pd11Ga20
Space group C2/m (No. 12), 70 atoms in the conventional cell
Cell: a = 21.157 Å, b = 4.277 Å, c = 15.668 Å, β = 124.66 °
U ×4 at 0.8786 0.0000 0.1655; neighbours 11 Ga at 2.98–3.57 Å, 7 Pd at 3.10–3.66 Å, 2 U at 4.28 Å
U ×4 at 0.2253 0.0000 0.3195; neighbours 11 Ga at 2.97–3.50 Å, 7 Pd at 3.15–3.71 Å, 2 U at 4.28 Å
Ga ×4 at 0.9953 0.0000 0.4125; neighbours 4 Pd at 2.56–2.82 Å, 4 Ga at 2.64–2.85 Å, 1 U at 3.19 Å
Ga ×4 at 0.9333 0.0000 0.6924; neighbours 5 Pd at 2.45–2.66 Å, 2 Ga at 2.77–2.79 Å, 2 U at 3.25–3.27 Å
Ga ×4 at 0.8962 0.0000 0.9519; neighbours 5 Pd at 2.49–2.84 Å, 2 U at 3.50–3.57 Å
Ga ×4 at 0.3010 0.5000 0.4920; neighbours 4 Pd at 2.53–2.64 Å, 3 Ga at 2.77–2.92 Å, 3 U at 3.09–3.30 Å
Ga ×4 at 0.2425 0.5000 0.1996; neighbours 3 Pd at 2.56–2.60 Å, 4 Ga at 2.74–3.05 Å, 3 U at 3.00–3.21 Å
Ga ×4 at 0.1992 0.5000 0.9981; neighbours 3 Pd at 2.58–2.62 Å, 4 Ga at 2.70–3.01 Å, 3 U at 3.01–3.16 Å
Ga ×4 at 0.1111 0.5000 0.1968; neighbours 4 Pd at 2.60–2.64 Å, 2 Ga at 2.75–2.80 Å, 2 U at 2.97 Å
Ga ×4 at 0.6031 0.0000 0.5042; neighbours 4 Pd at 2.50–2.56 Å, 5 Ga at 2.80–2.92 Å, 1 U at 3.07 Å
Ga ×4 at 0.9557 0.5000 0.1236; neighbours 4 Pd at 2.59–2.63 Å, 2 Ga at 2.70–2.80 Å, 2 U at 2.98 Å
Ga ×4 at 0.3674 0.0000 0.2973; neighbours 4 Pd at 2.55–2.62 Å, 3 Ga at 2.80–3.05 Å, 3 U at 3.07–3.22 Å
Pd ×2 at 0.0000 0.5000 0.0000; neighbours 8 Ga at 2.59–2.84 Å, 4 Pd at 2.75 Å
Pd ×4 at 0.9737 0.0000 0.8733; neighbours 7 Ga at 2.45–2.60 Å, 3 Pd at 2.75–3.46 Å, 2 U at 3.51 Å
Pd ×4 at 0.3653 0.5000 0.3887; neighbours 8 Ga at 2.56–2.82 Å, 3 U at 3.30–3.66 Å
Pd ×4 at 0.7590 0.0000 0.8909; neighbours 7 Ga at 2.49–2.62 Å, 4 U at 3.30–3.54 Å
Pd ×4 at 0.1563 0.5000 0.3925; neighbours 7 Ga at 2.53–2.66 Å, 1 Pd at 2.90 Å, 3 U at 3.15–3.71 Å
Pd ×4 at 0.9953 0.5000 0.3158; neighbours 7 Ga at 2.50–2.66 Å, 1 Pd at 2.90 Å, 2 U at 3.10 Å
Volume 583.1 Å³ per formula unit, formation energy −0.642 eV/atom

---

MgCuV2O6
Space group Cm (No. 8), 20 atoms in the conventional cell
Cell: a = 9.463 Å, b = 3.855 Å, c = 6.264 Å, β = 92.86 °
Mg ×2 at 0.1742 0.0000 0.1047; neighbours 6 O at 2.01–2.21 Å
V ×2 at 0.1944 0.0000 0.6370; neighbours 6 O at 1.71–2.32 Å
V ×2 at 0.3509 0.5000 0.3631; neighbours 5 O at 1.70–1.97 Å
Cu ×2 at 0.3682 0.5000 0.8938; neighbours 5 O at 1.90–2.21 Å
O ×2 at 0.0575 0.0000 0.8057; neighbours 1 V at 1.71 Å, 1 Cu at 1.90 Å, 1 Mg at 2.13 Å
O ×2 at 0.0298 0.0000 0.3499; neighbours 2 V at 1.70–2.32 Å, 1 Mg at 2.11 Å
O ×2 at 0.3335 0.0000 0.8576; neighbours 1 V at 1.86 Å, 2 Cu at 1.97 Å, 1 Mg at 2.21 Å
O ×2 at 0.2332 0.5000 0.1154; neighbours 1 V at 1.86 Å, 1 Cu at 1.93 Å, 2 Mg at 2.01 Å
O ×2 at 0.3103 0.0000 0.3812; neighbours 3 V at 1.97–1.99 Å, 1 Mg at 2.11 Å
O ×2 at 0.2321 0.5000 0.5967; neighbours 3 V at 1.89–1.98 Å, 1 Cu at 2.21 Å
Volume 114.1 Å³ per formula unit, formation energy −2.239 eV/atom